# Crystal structures (computed, machine-learned potential, ±0.04 eV per atom)

LiCu9La20O40
Space group P-1 (No. 2), 70 atoms in the conventional cell
Cell: a = 8.868 Å, b = 10.295 Å, c = 11.609 Å, α = 99.92 °, β = 109.78 °, γ = 103.71 °
Li ×1; neighbours 6 O at 1.91–2.35 Å
La ×2; neighbours 9 O at 2.37–2.96 Å
La ×2; neighbours 9 O at 2.33–2.99 Å
La ×2; neighbours 9 O at 2.34–3.01 Å
La ×2; neighbours 9 O at 2.36–3.00 Å
La ×2; neighbours 9 O at 2.37–3.08 Å
La ×2; neighbours 9 O at 2.33–2.98 Å
La ×2; neighbours 9 O at 2.35–2.90 Å
La ×2; neighbours 9 O at 2.33–3.01 Å
La ×2; neighbours 9 O at 2.33–2.96 Å
La ×2; neighbours 9 O at 2.36–2.99 Å
Cu ×2; neighbours 6 O at 1.89–2.42 Å
Cu ×2; neighbours 6 O at 1.89–2.41 Å
Cu ×2; neighbours 6 O at 1.87–2.42 Å
Cu ×2; neighbours 6 O at 1.87–2.41 Å
Cu ×1; neighbours 6 O at 1.89–2.42 Å
O ×2; neighbours 2 Cu at 1.88 Å, 4 La at 2.57–2.69 Å
O ×2; neighbours 2 Cu at 1.89 Å, 4 La at 2.57–2.67 Å
O ×2; neighbours 5 La at 2.36–2.98 Å, 1 Cu at 2.41 Å
O ×2; neighbours 5 La at 2.34–3.08 Å, 1 Cu at 2.40 Å
O ×2; neighbours 1 Li at 2.35 Å, 5 La at 2.37–2.90 Å
O ×2; neighbours 5 La at 2.33–3.01 Å, 1 Cu at 2.40 Å
O ×2; neighbours 2 Cu at 1.89 Å, 4 La at 2.57–2.68 Å
O ×2; neighbours 2 Cu at 1.89 Å, 4 La at 2.58–2.67 Å
O ×2; neighbours 2 Cu at 1.89 Å, 4 La at 2.57–2.69 Å
O ×2; neighbours 1 Cu at 1.87 Å, 1 Li at 1.91 Å, 4 La at 2.53–2.62 Å
O ×2; neighbours 2 Cu at 1.89 Å, 4 La at 2.57–2.68 Å
O ×2; neighbours 2 Cu at 1.89 Å, 4 La at 2.57–2.68 Å
O ×2; neighbours 5 La at 2.33–3.01 Å, 1 Cu at 2.40 Å
O ×2; neighbours 5 La at 2.37–2.96 Å, 1 Cu at 2.42 Å
O ×2; neighbours 5 La at 2.35–3.00 Å, 1 Cu at 2.42 Å
O ×2; neighbours 5 La at 2.33–2.99 Å, 1 Cu at 2.40 Å
O ×2; neighbours 5 La at 2.33–2.99 Å, 1 Cu at 2.41 Å
O ×2; neighbours 1 Cu at 1.87 Å, 1 Li at 1.91 Å, 4 La at 2.54–2.61 Å
O ×2; neighbours 2 Cu at 1.89 Å, 4 La at 2.57–2.68 Å
O ×2; neighbours 5 La at 2.36–2.96 Å, 1 Cu at 2.42 Å
Volume 931.3 Å³ per formula unit, formation energy -205.30 eV per formula unit

---

TlTiPS5
Space group P-1 (No. 2), 16 atoms in the conventional cell
Cell: a = 6.286 Å, b = 6.983 Å, c = 9.403 Å, α = 111.66 °, β = 99.01 °, γ = 90.06 °
Ti ×2; neighbours 6 S at 2.29–2.59 Å
Tl ×2; neighbours 8 S at 3.10–3.57 Å
P ×2; neighbours 4 S at 1.98–2.08 Å
S ×2; neighbours 1 P at 2.05 Å, 1 Ti at 2.44 Å, 1 Tl at 3.18 Å
S ×2; neighbours 2 Ti at 2.29 Å, 1 Tl at 3.35 Å
S ×2; neighbours 1 P at 2.08 Å, 2 Ti at 2.59 Å, 1 Tl at 3.57 Å
S ×2; neighbours 1 P at 2.05 Å, 1 Ti at 2.44 Å, 1 Tl at 3.18 Å
S ×2; neighbours 1 P at 1.98 Å, 4 Tl at 3.10–3.54 Å
Volume 189.0 Å³ per formula unit, formation energy -6.33 eV per formula unit

---

Cu2U6S13
Space group C2/c (No. 15), 84 atoms in the conventional cell
Cell: a = 10.284 Å, b = 12.414 Å, c = 14.342 Å, β = 103.90 °
U ×8; neighbours 8 S at 2.71–2.91 Å
U ×8; neighbours 8 S at 2.71–2.89 Å
U ×8; neighbours 8 S at 2.74–2.92 Å
Cu ×8; neighbours 3 S at 2.19–2.25 Å
S ×4; neighbours 6 U at 2.89–2.92 Å
S ×8; neighbours 4 U at 2.75–2.84 Å
S ×8; neighbours 1 Cu at 2.25 Å, 3 U at 2.71–2.77 Å
S ×8; neighbours 1 Cu at 2.19 Å, 3 U at 2.75–2.79 Å
S ×8; neighbours 4 U at 2.73–2.89 Å
S ×8; neighbours 1 Cu at 2.21 Å, 3 U at 2.71–2.86 Å
S ×8; neighbours 4 U at 2.71–2.87 Å
Volume 444.4 Å³ per formula unit, formation energy -34.17 eV per formula unit

---

V3BO5
Space group Pbam (No. 55), 36 atoms in the conventional cell
Cell: a = 9.384 Å, b = 12.435 Å, c = 3.004 Å
V ×4; neighbours 6 O at 2.02–2.15 Å
V ×2; neighbours 6 O at 2.06–2.15 Å
V ×4; neighbours 6 O at 1.98–2.13 Å, 1 V at 2.77 Å
V ×2; neighbours 6 O at 2.07–2.12 Å, 2 V at 2.77 Å
B ×4; neighbours 3 O at 1.38 Å
O ×4; neighbours 1 B at 1.38 Å, 3 V at 2.11–2.15 Å
O ×4; neighbours 1 B at 1.38 Å, 3 V at 2.12–2.15 Å
O ×4; neighbours 4 V at 1.98–2.06 Å
O ×4; neighbours 1 B at 1.38 Å, 3 V at 2.13–2.15 Å
O ×4; neighbours 5 V at 2.05–2.10 Å
Volume 87.6 Å³ per formula unit, formation energy -22.20 eV per formula unit

---

MgFe2O4
Space group P3m1 (No. 156), 42 atoms in the conventional cell
Cell: a = 5.932 Å, c = 14.523 Å
Mg ×1; neighbours 4 O at 1.95–1.99 Å
Mg ×1; neighbours 4 O at 1.95–1.98 Å
Mg ×1; neighbours 6 O at 2.04–2.09 Å
Mg ×1; neighbours 4 O at 1.95–1.97 Å
Mg ×1; neighbours 6 O at 2.03–2.09 Å
Mg ×1; neighbours 4 O at 1.97–2.01 Å
Fe ×3; neighbours 6 O at 1.97–2.07 Å
Fe ×3; neighbours 6 O at 1.97–2.09 Å
Fe ×1; neighbours 6 O at 1.99–2.04 Å
Fe ×1; neighbours 4 O at 1.90 Å
Fe ×3; neighbours 6 O at 2.00–2.04 Å
Fe ×1; neighbours 4 O at 1.90 Å
O ×3; neighbours 2 Mg at 1.95–2.03 Å, 2 Fe at 1.97 Å
O ×1; neighbours 1 Mg at 1.98 Å, 3 Fe at 2.01 Å
O ×3; neighbours 2 Mg at 1.95–2.04 Å, 2 Fe at 1.97 Å
O ×3; neighbours 3 Fe at 1.90–2.04 Å, 1 Mg at 2.09 Å
O ×1; neighbours 1 Mg at 1.95 Å, 3 Fe at 2.02 Å
O ×1; neighbours 4 Fe at 1.91–2.07 Å
O ×3; neighbours 1 Mg at 1.97 Å, 3 Fe at 2.00–2.04 Å
O ×3; neighbours 1 Mg at 1.97 Å, 3 Fe at 1.99–2.03 Å
O ×1; neighbours 1 Mg at 1.99 Å, 3 Fe at 2.02 Å
O ×1; neighbours 4 Fe at 1.90–2.09 Å
O ×3; neighbours 3 Fe at 1.90–2.04 Å, 1 Mg at 2.09 Å
O ×1; neighbours 1 Mg at 2.01 Å, 3 Fe at 2.01 Å
Volume 73.8 Å³ per formula unit, formation energy -14.80 eV per formula unit
Same arrangement of atoms: ZnFe2O4

---

Na6ZnZr3Si2P4O24
Space group P1 (No. 1), 120 atoms in the conventional cell
Cell: a = 8.952 Å, b = 8.958 Å, c = 22.393 Å, α = 89.77 °, β = 89.93 °, γ = 60.40 °
Na: neighbours 5 to 8 O at 2.25–3.03 Å
Zr: neighbours 6 O at 1.97–2.21 Å
Zn: neighbours 5 to 6 O at 1.93–2.34 Å
Si: neighbours 4 O at 1.58–1.65 Å
P: neighbours 4 O at 1.49–1.58 Å
O: neighbours 0 to 1 P at 1.49–1.58 Å, 0 to 1 Zn at 1.93–2.34 Å, 0 to 3 Na at 2.25–3.03 Å, 0 to 1 Zr at 1.97–2.21 Å, 0 to 1 Si at 1.58–1.65 Å
Volume 520.4 Å³ per formula unit, formation energy -115.34 eV per formula unit